## Relaxed crystal structures (computed, ±0.03 eV per atom)

### NaBa3Eu3Si6O20
Space group Ama2 (No. 40), 132 atoms in the conventional cell
Cell: a = 14.707 Å, b = 23.875 Å, c = 5.530 Å
Ba ×4; neighbours 8 O at 2.64–3.56 Å
Ba ×8; neighbours 9 O at 2.61–3.30 Å
Na ×4; neighbours 6 O at 2.36–2.80 Å
Eu ×8; neighbours 7 O at 2.27–2.55 Å
Eu ×4; neighbours 8 O at 2.28–2.64 Å
Si ×8; neighbours 4 O at 1.61–1.65 Å
Si ×4; neighbours 4 O at 1.60–1.68 Å
Si ×8; neighbours 4 O at 1.61–1.66 Å
Si ×4; neighbours 4 O at 1.58–1.65 Å
O ×4; neighbours 2 Si at 1.66 Å, 1 Na at 2.36 Å, 1 Ba at 3.56 Å
O ×8; neighbours 2 Si at 1.63–1.65 Å, 1 Na at 2.41 Å, 1 Ba at 3.30 Å
O ×4; neighbours 2 Si at 1.65–1.68 Å, 2 Ba at 2.95 Å
O ×8; neighbours 1 Si at 1.62 Å, 1 Eu at 2.45 Å, 2 Ba at 2.61–2.73 Å
O ×8; neighbours 1 Si at 1.62 Å, 1 Eu at 2.27 Å, 2 Ba at 2.83–2.86 Å
O ×8; neighbours 1 Si at 1.61 Å, 1 Eu at 2.30 Å, 2 Ba at 2.81–2.89 Å
O ×8; neighbours 1 Si at 1.64 Å, 2 Eu at 2.43–2.46 Å, 1 Ba at 2.71 Å
O ×8; neighbours 1 Si at 1.61 Å, 2 Eu at 2.32–2.64 Å, 1 Na at 2.80 Å
O ×8; neighbours 1 Si at 1.61 Å, 2 Eu at 2.28–2.33 Å
O ×8; neighbours 1 Si at 1.62 Å, 2 Eu at 2.43–2.55 Å, 1 Ba at 2.77 Å
O ×4; neighbours 1 Si at 1.60 Å, 3 Ba at 2.64–2.89 Å
O ×4; neighbours 1 Si at 1.58 Å, 1 Na at 2.36 Å, 2 Ba at 2.77 Å
Volume 485.4 Å³ per formula unit, formation energy -110.93 eV per formula unit

### NaBaEuWO6
Space group F-43m (No. 216), 40 atoms in the conventional cell
Cell: a = 8.352 Å
Ba ×4; neighbours 12 O at 2.96 Å
Na ×4; neighbours 12 O at 2.96 Å
Eu ×4; neighbours 6 O at 2.26 Å
W ×4; neighbours 6 O at 1.92 Å
O ×24; neighbours 1 W at 1.92 Å, 1 Eu at 2.26 Å, 2 Na at 2.96 Å, 2 Ba at 2.96 Å
Volume 145.7 Å³ per formula unit, formation energy -27.87 eV per formula unit
Same arrangement of atoms: KZnLaWO6, SrHfSnNbO6, NaBaCeSbO6, BaSrPrVO6

### BaNdEuNbO6
Space group F-43m (No. 216), 40 atoms in the conventional cell
Cell: a = 8.503 Å
Ba ×4; neighbours 12 O at 3.01 Å
Nd ×4; neighbours 6 O at 2.27 Å
Eu ×4; neighbours 12 O at 3.01 Å
Nb ×4; neighbours 6 O at 1.98 Å
O ×24; neighbours 1 Nb at 1.98 Å, 1 Nd at 2.27 Å, 2 Eu at 3.01 Å, 2 Ba at 3.01 Å
Volume 153.7 Å³ per formula unit, formation energy -32.80 eV per formula unit
Same arrangement of atoms: KLaYNbO6, CaInZrNbO6, SrCrSnWO6, CaEuZrSnO6

---

## Relaxed crystal structures (±3 kJ/mol per atom)

BaNdEuNbO6
Space group P-1 (No. 2), 20 atoms in the conventional cell
Cell: a = 5.955 Å, b = 5.976 Å, c = 8.423 Å, α = 89.55 °, β = 89.49 °, γ = 89.71 °
Ba ×2 at 0.0043 0.0224 0.7501; neighbours 12 O at 2.66–3.62 Å
Nd ×1 at 0.5000 0.0000 0.0000; neighbours 6 O at 2.31–2.33 Å
Nd ×1 at 0.0000 0.5000 0.5000; neighbours 6 O at 2.31–2.33 Å
Eu ×2 at 0.4913 0.5315 0.7483; neighbours 8 O at 2.53–3.14 Å
Nb ×1 at 0.0000 0.5000 0.0000; neighbours 6 O at 1.99–2.01 Å
Nb ×1 at 0.5000 0.0000 0.5000; neighbours 6 O at 1.99–2.01 Å
O ×2 at 0.7977 0.2401 0.0351; neighbours 1 Nb at 1.99 Å, 1 Nd at 2.31 Å, 2 Ba at 2.66–2.99 Å, 1 Eu at 2.85 Å
O ×2 at 0.6884 0.7284 0.4518; neighbours 1 Nb at 2.01 Å, 1 Nd at 2.33 Å, 2 Eu at 2.55–2.99 Å, 2 Ba at 2.90–3.62 Å
O ×2 at 0.7405 0.7008 0.0515; neighbours 1 Nb at 2.00 Å, 1 Nd at 2.33 Å, 2 Eu at 2.57–3.14 Å, 2 Ba at 2.82–3.53 Å
O ×2 at 0.7667 0.1957 0.4737; neighbours 1 Nb at 1.99 Å, 1 Nd at 2.31 Å, 2 Ba at 2.66–2.92 Å, 1 Eu at 2.91 Å
O ×2 at 0.5627 0.9569 0.7300; neighbours 1 Nb at 1.99 Å, 1 Nd at 2.32 Å, 1 Eu at 2.58 Å, 2 Ba at 2.67–3.35 Å
O ×2 at 0.9137 0.5052 0.7703; neighbours 1 Nb at 2.01 Å, 1 Nd at 2.33 Å, 1 Eu at 2.53 Å, 2 Ba at 2.94–3.14 Å
Volume 149.9 Å³ per formula unit, formation energy -3219 kJ/mol

BaEuNbSbO6
Space group P1 (No. 1), 20 atoms in the conventional cell
Cell: a = 5.935 Å, b = 6.192 Å, c = 8.289 Å, α = 87.29 °, β = 89.95 °, γ = 89.49 °
Ba ×1 at 0.0170 0.0314 0.7547; neighbours 12 O at 2.61–3.60 Å
Ba ×1 at 0.9493 0.0485 0.2651; neighbours 8 O at 2.56–3.51 Å
Eu ×1 at 0.5282 0.4741 0.7416; neighbours 10 O at 2.51–3.28 Å
Eu ×1 at 0.4474 0.4622 0.2407; neighbours 7 O at 2.41–3.11 Å
Nb ×1 at 0.4975 0.9639 0.0048; neighbours 6 O at 1.85–2.20 Å
Nb ×1 at 0.9999 0.5350 0.4958; neighbours 6 O at 1.85–2.20 Å
Sb ×1 at 0.0015 0.5354 0.9808; neighbours 3 O at 1.97–2.00 Å
Sb ×1 at 0.4974 0.9636 0.5191; neighbours 3 O at 1.97–2.00 Å
O ×1 at 0.2279 0.1156 0.0322; neighbours 1 Nb at 1.87 Å, 2 Ba at 2.56–2.69 Å, 1 Eu at 3.11 Å
O ×1 at 0.7362 0.3789 0.4556; neighbours 1 Nb at 1.89 Å, 2 Eu at 2.51–2.76 Å, 2 Ba at 2.92–3.60 Å
O ×1 at 0.7750 0.7635 0.9324; neighbours 1 Sb at 1.97 Å, 1 Nb at 2.16 Å, 2 Ba at 2.61–3.51 Å, 1 Eu at 2.86 Å
O ×1 at 0.2826 0.7323 0.5757; neighbours 1 Sb at 1.97 Å, 1 Nb at 2.20 Å, 1 Eu at 2.51 Å, 1 Ba at 2.88 Å
O ×1 at 0.6727 0.2137 0.0297; neighbours 1 Nb at 1.89 Å, 2 Ba at 2.71–3.29 Å, 2 Eu at 2.73–2.94 Å
O ×1 at 0.1956 0.2945 0.4817; neighbours 1 Nb at 1.89 Å, 2 Eu at 2.67–3.17 Å, 2 Ba at 2.83–2.93 Å
O ×1 at 0.2946 0.6862 0.9427; neighbours 1 Sb at 2.00 Å, 1 Nb at 2.19 Å, 2 Eu at 2.57–2.92 Å, 1 Ba at 3.06 Å
O ×1 at 0.7867 0.7987 0.5503; neighbours 1 Sb at 2.00 Å, 1 Nb at 2.12 Å, 2 Ba at 2.66–2.93 Å, 1 Eu at 2.94 Å
O ×1 at 0.9755 0.4555 0.7518; neighbours 1 Sb at 1.99 Å, 1 Nb at 2.16 Å, 2 Ba at 2.63–3.58 Å, 2 Eu at 2.66–3.28 Å
O ×1 at 0.4989 0.0603 0.7453; neighbours 1 Sb at 1.99 Å, 1 Nb at 2.20 Å, 1 Eu at 2.57 Å, 2 Ba at 2.87–3.08 Å
O ×1 at 0.0685 0.6479 0.2910; neighbours 1 Nb at 1.85 Å, 1 Eu at 2.56 Å, 1 Ba at 2.57 Å
O ×1 at 0.5476 0.8388 0.2090; neighbours 1 Nb at 1.85 Å, 1 Eu at 2.41 Å, 1 Ba at 2.78 Å
Volume 152.1 Å³ per formula unit, formation energy -2647 kJ/mol

BaEuNbSbO6
Space group F-43m (No. 216), 40 atoms in the conventional cell
Cell: a = 8.409 Å
Ba ×4 at 0.7500 0.7500 0.7500; neighbours 12 O at 2.98 Å
Eu ×4 at 0.2500 0.2500 0.2500; neighbours 12 O at 2.98 Å
Nb ×4 at 0.5000 0.5000 0.5000; neighbours 6 O at 1.98 Å
Sb ×4 at 0.0000 0.5000 0.5000; neighbours 6 O at 2.23 Å
O ×24 at 0.0000 0.7650 0.5000; neighbours 1 Nb at 1.98 Å, 1 Sb at 2.23 Å, 2 Eu at 2.98 Å, 2 Ba at 2.98 Å
Volume 148.7 Å³ per formula unit, formation energy -2540 kJ/mol